## Relaxed crystal structures (computed, machine-learned potential, ±0.05 eV per atom)

Nd2H22C10N6O21
Space group C2/c (No. 15), 244 atoms in the conventional cell
Cell: a = 13.954 Å, b = 11.424 Å, c = 15.506 Å, β = 106.98 °
Nd ×8 at 0.6754 0.3586 0.1593
H ×8 at 0.5811 0.5397 0.9929
H ×8 at 0.5934 0.4189 0.9520
H ×8 at 0.0516 0.7779 0.8267
H ×8 at 0.9848 0.8824 0.8324
H ×8 at 0.0551 0.5963 0.7462
H ×8 at 0.7526 0.5227 0.9925
H ×8 at 0.7446 0.6047 0.8981
H ×8 at 0.0019 0.5916 0.1082
H ×8 at 0.9033 0.4929 0.0990
H ×8 at 0.8893 0.7023 0.8871
H ×8 at 0.0002 0.6926 0.9748
C ×8 at 0.2935 0.6361 0.2790
C ×8 at 0.1877 0.5853 0.2375
C ×8 at 0.7981 0.2876 0.0152
C ×8 at 0.9610 0.8671 0.2024
C ×8 at 0.8825 0.6034 0.9938
N ×8 at 0.7886 0.5686 0.9558
N ×8 at 0.9327 0.5616 0.0743
N ×8 at 0.9251 0.6798 0.9517
O ×8 at 0.8061 0.2422 0.2658
O ×8 at 0.3589 0.5674 0.3244
O ×8 at 0.1769 0.4793 0.2545
O ×8 at 0.1227 0.6534 0.1919
O ×8 at 0.8588 0.2774 0.9701
O ×8 at 0.8074 0.3527 0.0820
O ×8 at 0.9945 0.8675 0.1358
O ×8 at 0.8706 0.8674 0.2004
O ×8 at 0.6134 0.4646 0.0086
O ×8 at 0.0543 0.8568 0.8506
O ×4 at 0.0000 0.6461 0.7500
Volume 591.0 Å³ per formula unit, formation energy -71.25 eV per formula unit

NiH2C2N4
Space group Pnnm (No. 58), 18 atoms in the conventional cell
Cell: a = 6.454 Å, b = 8.676 Å, c = 3.206 Å
Ni ×2 at 0.0000 0.5000 0.0000
H ×4 at 0.8079 0.9342 0.0000
C ×4 at 0.8272 0.1562 0.0000
N ×4 at 0.2835 0.9702 0.0000
N ×4 at 0.0823 0.7272 0.0000
Volume 89.8 Å³ per formula unit, formation energy 0.83 eV per formula unit

NiH6C2N2O4
Space group C2/c (No. 15), 60 atoms in the conventional cell
Cell: a = 13.150 Å, b = 6.729 Å, c = 8.687 Å, β = 129.02 °
Ni ×4 at 0.5000 0.2593 0.2500
H ×8 at 0.7931 0.6366 0.1901
H ×8 at 0.3073 0.0027 0.0518
H ×8 at 0.8890 0.4438 0.2847
C ×8 at 0.9411 0.0585 0.4110
N ×8 at 0.3603 0.0605 0.1908
O ×8 at 0.3892 0.4935 0.2416
O ×8 at 0.9066 0.2109 0.4516
Volume 149.3 Å³ per formula unit, formation energy -12.39 eV per formula unit

NiH7C3NO7
Space group P2_12_12_1 (No. 19), 76 atoms in the conventional cell
Cell: a = 7.562 Å, b = 7.775 Å, c = 12.641 Å
Ni ×4 at 0.5410 0.9919 0.5800
H ×4 at 0.5868 0.6909 0.7326
H ×4 at 0.3672 0.3033 0.4592
H ×4 at 0.2268 0.7873 0.5293
H ×4 at 0.1638 0.0885 0.6671
H ×4 at 0.1402 0.8492 0.7505
H ×4 at 0.9341 0.8830 0.6987
H ×4 at 0.9777 0.9282 0.8274
C ×4 at 0.4506 0.7350 0.7447
C ×4 at 0.2762 0.2674 0.5227
C ×4 at 0.3177 0.7576 0.4647
N ×4 at 0.0295 0.9264 0.7521
O ×4 at 0.3959 0.8594 0.6899
O ×4 at 0.3559 0.6604 0.8119
O ×4 at 0.3096 0.1330 0.5748
O ×4 at 0.1442 0.3610 0.5401
O ×4 at 0.4622 0.8353 0.4594
O ×4 at 0.2701 0.6442 0.3988
O ×4 at 0.0770 0.0952 0.7262
Volume 185.8 Å³ per formula unit, formation energy -16.62 eV per formula unit

NiH7C3NO6
Space group C2 (No. 5), 72 atoms in the conventional cell
Cell: a = 12.255 Å, b = 7.328 Å, c = 8.097 Å, β = 91.08 °
Ni ×4 at 0.6701 0.0077 0.2502
H ×4 at 0.7942 0.1963 0.9762
H ×2 at 0.5000 0.1041 0.0000
H ×4 at 0.2172 0.8315 0.4593
H ×2 at 0.5000 0.9115 0.5000
H ×4 at 0.5607 0.4370 0.1614
H ×4 at 0.9367 0.0135 0.2186
H ×4 at 0.4467 0.6057 0.6994
H ×4 at 0.4829 0.3869 0.6581
C ×4 at 0.2216 0.7807 0.9918
C ×2 at 0.5000 0.9548 0.0000
C ×4 at 0.2840 0.7370 0.4878
C ×2 at 0.5000 0.0606 0.5000
N ×4 at 0.0156 0.9898 0.2559
O ×4 at 0.6586 0.2424 0.1078
O ×4 at 0.5568 0.8744 0.1082
O ×4 at 0.7943 0.9114 0.1063
O ×4 at 0.3442 0.7733 0.6114
O ×4 at 0.4420 0.1419 0.6032
O ×4 at 0.2034 0.0999 0.6025
Volume 181.8 Å³ per formula unit, formation energy -16.41 eV per formula unit

NiH14C10N8O2
Space group C2/m (No. 12), 70 atoms in the conventional cell
Cell: a = 13.269 Å, b = 7.286 Å, c = 7.989 Å, β = 112.94 °
Ni ×2 at 0.0000 0.0000 0.0000
H ×4 at 0.2296 0.0000 0.2628
H ×8 at 0.2155 0.8786 0.7424
H ×4 at 0.1015 0.0000 0.5859
H ×8 at 0.3915 0.8780 0.6788
H ×4 at 0.3863 0.0000 0.4828
C ×4 at 0.1818 0.0000 0.3475
C ×4 at 0.1899 0.0000 0.6564
C ×4 at 0.3597 0.0000 0.5956
C ×8 at 0.1151 0.6532 0.9219
N ×8 at 0.1017 0.7963 0.9753
N ×4 at 0.1329 0.5000 0.8535
N ×4 at 0.2407 0.0000 0.5249
O ×4 at 0.0798 0.0000 0.2791
Volume 355.7 Å³ per formula unit, formation energy -3.31 eV per formula unit

NiH9C4N3O6
Space group Pnna (No. 52), 92 atoms in the conventional cell
Cell: a = 8.140 Å, b = 11.505 Å, c = 8.839 Å
Ni ×4 at 0.2604 0.2500 0.7500
H ×4 at 0.2500 0.5000 0.6770
H ×8 at 0.4299 0.3793 0.2401
H ×8 at 0.3344 0.4196 0.0672
H ×8 at 0.6019 0.2935 0.9312
H ×8 at 0.1833 0.5602 0.4631
C ×4 at 0.2500 0.5000 0.8000
C ×8 at 0.5313 0.2230 0.9837
C ×4 at 0.2500 0.5000 0.2560
N ×8 at 0.3489 0.4284 0.1808
N ×4 at 0.2500 0.5000 0.4057
O ×8 at 0.2609 0.4039 0.8669
O ×8 at 0.4137 0.1796 0.9109
O ×8 at 0.5716 0.1900 0.1141
Volume 207.0 Å³ per formula unit, formation energy -17.21 eV per formula unit

NiH12C4N4O6
Space group P-3m1 (No. 164), 54 atoms in the conventional cell
Cell: a = 8.887 Å, c = 7.045 Å
Ni ×1 at 0.0000 0.0000 0.0000
Ni ×1 at 0.0000 0.0000 0.5000
H ×12 at 0.5572 0.6441 0.3340
H ×6 at 0.2664 0.7336 0.6105
H ×6 at 0.4244 0.5756 0.1263
C ×2 at 0.6667 0.3333 0.4386
C ×6 at 0.1506 0.5753 0.2803
N ×6 at 0.1121 0.2241 0.8345
N ×2 at 0.3333 0.6667 0.3499
O ×6 at 0.1124 0.8876 0.6536
O ×6 at 0.8171 0.6342 0.0876
Volume 241.0 Å³ per formula unit, formation energy -7.55 eV per formula unit